## Cr6C3N polymorphs (calculated, ±1.5 kcal/mol)

a) C2/m, 90.0 Å³ per formula unit, energy above the lowest 0.0 kcal/mol; a = 9.257 Å, b = 2.818 Å, c = 6.901 Å, β = 90.7 °
   Cr (0.402, 0.000, 0.745): 1 N at 1.93 Å, 3 C at 1.97 Å, 5 Cr at 2.66–2.93 Å
   Cr (0.142, 0.000, 0.935): 5 C at 1.98–2.35 Å, 11 Cr at 2.49–2.93 Å
   Cr (0.146, 0.000, 0.574): 2 N at 2.01 Å, 3 C at 2.12–2.45 Å, 3 Cr at 2.49–2.61 Å
   C (0.000, 0.500, 0.000): 6 Cr at 1.97–1.98 Å
   C (0.254, 0.500, 0.753): 8 Cr at 1.97–2.45 Å
   N (0.500, 0.000, 0.500): 6 Cr at 1.93–2.01 Å

b) Amm2, 90.5 Å³ per formula unit, energy above the lowest 15.2 kcal/mol; a = 7.020 Å, b = 2.786 Å, c = 9.251 Å
   Cr (0.500, 0.000, 0.403): 4 C at 1.96–2.00 Å, 12 Cr at 2.67–2.84 Å
   Cr (0.000, 0.500, 0.108): 2 N at 1.96 Å, 2 C at 2.00 Å, 2 Cr at 2.60 Å
   Cr (0.671, 0.000, 0.138): 4 C at 1.99–2.13 Å, 4 Cr at 2.40–2.84 Å, 1 N at 2.56 Å
   Cr (0.817, 0.500, 0.353): 3 C at 1.98–2.41 Å, 2 N at 2.09 Å, 4 Cr at 2.56–2.67 Å
   C (0.755, 0.000, 0.498): 6 Cr at 1.98 Å
   C (0.500, 0.500, 0.254): 8 Cr at 1.96–2.41 Å
   N (0.000, 0.000, 0.257): 8 Cr at 1.96–2.56 Å

---

## CrC6O6 polymorphs (±8 kJ/mol)

A) Pnma, 189.9 Å³ per formula unit, energy above the lowest 0.0 kJ/mol; a = 11.393 Å, b = 10.831 Å, c = 6.154 Å
   Cr: 6 C at 1.90 Å
   C: 1 O at 1.14 Å, 1 Cr at 1.90 Å
   O: 1 C at 1.14 Å
B) Pnma, 215.5 Å³ per formula unit, energy above the lowest 859.4 kJ/mol; a = 12.088 Å, b = 11.265 Å, c = 6.330 Å
   Cr: 6 O at 1.96–1.98 Å
   C: 1 O at 1.15 Å
   O: 1 C at 1.15 Å, 1 Cr at 1.96–1.98 Å

---

## Li2CrC2O6 polymorphs (±1.7 kcal/mol)

a) Fdd2, 115.6 Å³ per formula unit, relative energy 0.0 kcal/mol; a = 10.553 Å, b = 16.303 Å, c = 5.377 Å
   Li (0.548, 0.677, 0.667): 5 O at 1.94–2.39 Å
   Cr (0.750, 0.750, 0.242): 4 O at 2.01 Å
   C (0.526, 0.650, 0.208): 3 O at 1.26–1.30 Å
   O (0.987, 0.606, 0.885): 1 C at 1.26 Å, 2 Li at 2.01–2.07 Å
   O (0.533, 0.622, 0.986): 1 C at 1.29 Å, 1 Li at 1.94 Å, 1 Cr at 2.01 Å
   O (0.562, 0.726, 0.249): 1 C at 1.30 Å, 2 Li at 2.02–2.39 Å, 1 Cr at 2.03 Å

b) Fdd2, 122.7 Å³ per formula unit, relative energy 6.7 kcal/mol; a = 11.326 Å, b = 16.183 Å, c = 5.358 Å
   Li (0.779, 0.912, 0.911): 4 O at 1.89–2.11 Å
   Cr (0.500, 0.500, 0.145): 6 O at 2.03–2.37 Å
   C (0.711, 0.900, 0.437): 3 O at 1.25–1.31 Å
   O (0.689, 0.975, 0.472): 1 C at 1.25 Å, 1 Li at 1.89 Å, 1 Cr at 2.37 Å
   O (0.983, 0.900, 0.370): 1 C at 1.30 Å, 1 Li at 1.92 Å, 1 Cr at 2.03 Å
   O (0.710, 0.865, 0.218): 1 C at 1.31 Å, 2 Li at 1.97–2.11 Å, 1 Cr at 2.14 Å

c) P2_1/c, 142.1 Å³ per formula unit, relative energy 5.3 kcal/mol; a = 5.192 Å, b = 7.398 Å, c = 8.030 Å, β = 112.8 °
   Li (0.055, 0.859, 0.645): 4 O at 1.85–2.05 Å
   Cr (0.500, 0.500, 0.000): 6 O at 2.03–2.40 Å
   C (0.380, 0.211, 0.725): 3 O at 1.26–1.30 Å
   O (0.218, 0.091, 0.615): 1 C at 1.30 Å, 2 Li at 1.97–2.05 Å, 1 Cr at 2.12 Å
   O (0.720, 0.815, 0.688): 1 C at 1.28 Å, 1 Li at 1.93 Å, 1 Cr at 2.03 Å
   O (0.631, 0.219, 0.739): 1 C at 1.26 Å, 1 Li at 1.85 Å, 1 Cr at 2.40 Å

---

## Mg6CrC polymorphs (±5 kJ/mol)

A) Pm, 158.4 Å³ per formula unit, energy above the lowest 55.8 kJ/mol; a = 7.379 Å, b = 3.190 Å, c = 7.423 Å, β = 115.0 °
   Mg (0.128, 0.500, 0.890): 1 C at 2.25 Å, 9 Mg at 2.99–3.31 Å, 1 Cr at 3.02 Å
   Mg (0.190, 0.500, 0.518): 1 C at 2.22 Å, 11 Mg at 2.99–3.19 Å
   Mg (0.813, 0.000, 0.490): 9 Mg at 2.90–3.31 Å, 2 Cr at 3.19 Å
   Mg (0.931, 0.000, 0.141): 2 Cr at 2.93 Å, 9 Mg at 2.94–3.23 Å
   Mg (0.381, 0.000, 0.278): 9 Mg at 2.90–3.25 Å, 2 Cr at 2.91 Å
   Mg (0.571, 0.000, 0.761): 2 C at 2.21 Å, 2 Cr at 2.87 Å, 7 Mg at 2.94–3.25 Å
   Cr (0.579, 0.500, 0.086): 1 C at 1.76 Å, 9 Mg at 2.87–3.19 Å, 2 Cr at 3.19 Å
   C (0.406, 0.500, 0.835): 1 Cr at 1.76 Å, 4 Mg at 2.21–2.25 Å

B) Amm2, 153.7 Å³ per formula unit, energy above the lowest 0.0 kJ/mol; a = 3.097 Å, b = 9.617 Å, c = 10.323 Å
   Mg (0.500, 0.657, 0.121): 2 C at 2.45 Å, 1 Cr at 2.73 Å, 8 Mg at 3.02–3.24 Å
   Mg (0.500, 0.500, 0.844): 10 Mg at 3.01–3.24 Å
   Mg (0.000, 0.766, 0.877): 2 Cr at 2.76 Å, 9 Mg at 3.01–3.15 Å
   Mg (0.000, 0.500, 0.585): 2 Cr at 2.95 Å, 6 Mg at 3.08–3.11 Å
   Cr (0.500, 0.500, 0.342): 2 C at 1.92 Å, 8 Mg at 2.73–2.95 Å, 2 Cr at 3.10 Å
   C (0.000, 0.500, 0.232): 2 Cr at 1.92 Å, 4 Mg at 2.45 Å

---

## Li2CrCPO7 polymorphs (±1.9 kcal/mol)

1) P2_1/m, 127.6 Å³ per formula unit, relative energy 1.4 kcal/mol; a = 4.910 Å, b = 6.277 Å, c = 8.298 Å, β = 93.8 °
   Li: 5 O at 1.96–2.24 Å
   Cr: 6 O at 1.94–2.00 Å
   P: 4 O at 1.52–1.54 Å
   C: 3 O at 1.24–1.31 Å
   O: 0 to 1 C at 1.24–1.31 Å, 0 to 1 Cr at 1.94–2.00 Å, 0 to 2 Li at 1.96–2.24 Å, 0 to 1 P at 1.52–1.54 Å
2) P2_1, 126.4 Å³ per formula unit, relative energy 0.0 kcal/mol; a = 4.949 Å, b = 6.276 Å, c = 8.185 Å, β = 96.0 °
   Li: 4 to 5 O at 1.91–2.14 Å
   Cr: 6 O at 1.94–2.04 Å
   P: 4 O at 1.51–1.55 Å
   C: 3 O at 1.25–1.31 Å
   O: 0 to 1 C at 1.25–1.31 Å, 1 to 2 Li at 1.91–2.14 Å, 0 to 1 Cr at 1.94–2.04 Å, 0 to 1 P at 1.51–1.55 Å

---

## Crystal structures (±0.03 eV per atom)

Li3CrCPO7
Space group P2_1/c (No. 14), 52 atoms in the conventional cell
Cell: a = 8.469 Å, b = 6.420 Å, c = 9.673 Å, β = 94.24 °
Li ×4 at 0.3839 0.7637 0.6382; neighbours 4 O at 1.86–2.16 Å
Li ×4 at 0.1971 0.5183 0.3678; neighbours 4 O at 1.96–2.49 Å
Li ×4 at 0.1337 0.2441 0.6357; neighbours 5 O at 1.95–2.12 Å
Cr ×4 at 0.2509 0.0329 0.3714; neighbours 6 O at 2.04–2.55 Å
P ×4 at 0.0896 0.7496 0.6140; neighbours 4 O at 1.53 Å
C ×4 at 0.4526 0.2361 0.6065; neighbours 3 O at 1.26–1.31 Å
O ×4 at 0.4402 0.2635 0.7345; neighbours 1 C at 1.26 Å, 1 Li at 1.86 Å, 1 Cr at 2.52 Å
O ×4 at 0.4097 0.8033 0.4401; neighbours 1 C at 1.31 Å, 1 Li at 1.96 Å, 1 Cr at 2.07 Å
O ×4 at 0.3311 0.2483 0.5190; neighbours 1 C at 1.28 Å, 1 Cr at 2.07 Å, 2 Li at 2.09–2.49 Å
O ×4 at 0.1849 0.9401 0.6657; neighbours 1 P at 1.53 Å, 3 Li at 1.97–2.06 Å
O ×4 at 0.1867 0.5623 0.6732; neighbours 1 P at 1.54 Å, 1 Cr at 2.05 Å, 2 Li at 2.12–2.16 Å
O ×4 at 0.0793 0.2529 0.3368; neighbours 1 P at 1.54 Å, 2 Li at 1.99–2.03 Å, 1 Cr at 2.04 Å
O ×4 at 0.0791 0.7389 0.4554; neighbours 1 P at 1.53 Å, 2 Li at 1.95 Å, 1 Cr at 2.55 Å
Volume 131.1 Å³ per formula unit, formation energy -29.39 eV per formula unit

Li3CrCPO7
Space group P2_1 (No. 4), 26 atoms in the conventional cell
Cell: a = 4.845 Å, b = 6.385 Å, c = 8.444 Å, β = 94.45 °
Li ×2 at 0.7297 0.7434 0.1158; neighbours 4 O at 1.86–2.13 Å
Li ×2 at 0.2627 0.5184 0.2980; neighbours 4 O at 1.96–2.43 Å
Li ×2 at 0.7264 0.2563 0.3630; neighbours 5 O at 1.96–2.11 Å
Cr ×2 at 0.7428 0.5198 0.7487; neighbours 6 O at 2.03–2.55 Å
P ×2 at 0.7740 0.7419 0.4117; neighbours 4 O at 1.53–1.54 Å
C ×2 at 0.7820 0.2461 0.0442; neighbours 3 O at 1.26–1.31 Å
O ×2 at 0.5257 0.2338 0.0606; neighbours 1 C at 1.26 Å, 1 Li at 1.86 Å, 1 Cr at 2.55 Å
O ×2 at 0.1294 0.7787 0.0964; neighbours 1 C at 1.31 Å, 2 Li at 1.97–2.43 Å, 1 Cr at 2.08 Å
O ×2 at 0.9611 0.2306 0.1634; neighbours 1 C at 1.28 Å, 1 Cr at 2.06 Å, 1 Li at 2.11 Å
O ×2 at 0.6603 0.9339 0.3165; neighbours 1 P at 1.54 Å, 1 Cr at 2.06 Å, 2 Li at 2.11–2.13 Å
O ×2 at 0.6657 0.5548 0.3129; neighbours 1 P at 1.53 Å, 3 Li at 1.96–2.10 Å
O ×2 at 0.3225 0.2468 0.4188; neighbours 1 P at 1.54 Å, 2 Li at 2.02–2.05 Å, 1 Cr at 2.03 Å
O ×2 at 0.0915 0.7455 0.4223; neighbours 1 P at 1.53 Å, 2 Li at 1.96–2.01 Å, 1 Cr at 2.44 Å
Volume 130.2 Å³ per formula unit, formation energy -29.36 eV per formula unit

---

## Crystal structures (±1.2 kcal/mol per atom)

### KCr2HC10O10
Space group P1 (No. 1), 96 atoms in the conventional cell
Cell: a = 6.742 Å, b = 8.167 Å, c = 28.906 Å, α = 91.77 °, β = 96.59 °, γ = 110.80 °
K: neighbours 8 O at 2.58–3.35 Å
Cr: neighbours 4 to 5 C at 1.79–2.00 Å, 0 to 1 O at 1.78–2.12 Å, 0 to 1 H at 1.71 Å, 0 to 1 Cr at 3.31–3.38 Å
H: neighbours 0 to 1 C at 1.10 Å, 0 to 2 Cr at 1.71 Å
C: neighbours 0 to 1 O at 1.13–1.27 Å, 0 to 1 Cr at 1.79–2.00 Å, 0 to 1 H at 1.10 Å, 0 to 1 C at 1.39 Å
O: neighbours 0 to 1 C at 1.13–1.27 Å, 0 to 1 K at 2.58–3.35 Å, 0 to 2 Cr at 1.78–2.12 Å
Volume 368.4 Å³ per formula unit, formation energy -407 kcal/mol

### KCrH4C4O10
Space group C2/m (No. 12), 40 atoms in the conventional cell
Cell: a = 6.532 Å, b = 7.161 Å, c = 9.766 Å, β = 92.19 °
K ×2 at 0.0000 0.0000 0.5000
Cr ×2 at 0.5000 0.0000 0.0000
H ×8 at 0.8536 0.1124 0.0989
C ×8 at 0.3736 0.8916 0.2560
O ×4 at 0.7943 0.0000 0.0547
O ×8 at 0.4420 0.8197 0.1441
O ×8 at 0.3119 0.8039 0.3525
Volume 228.2 Å³ per formula unit, formation energy -669 kcal/mol

### CrH8C4NO10
Space group C2 (No. 5), 48 atoms in the conventional cell
Cell: a = 6.560 Å, b = 7.236 Å, c = 9.948 Å, β = 92.11 °
Cr ×2 at 0.5000 0.9968 0.0000
H ×4 at 0.1482 0.8833 0.9008
H ×4 at 0.1481 0.1064 0.9008
H ×4 at 0.8955 0.9216 0.5464
H ×4 at 0.5745 0.5862 0.5692
C ×4 at 0.3697 0.8907 0.2501
C ×4 at 0.3698 0.1053 0.2500
N ×2 at 0.5000 0.5024 0.5000
O ×4 at 0.4382 0.8182 0.1416
O ×4 at 0.4382 0.1758 0.1393
O ×4 at 0.2074 0.9952 0.9433
O ×4 at 0.3065 0.8039 0.3451
O ×4 at 0.3089 0.1922 0.3442
Volume 235.9 Å³ per formula unit, formation energy -654 kcal/mol

---

## Na3CrCPO7 polymorphs (±2 kcal/mol)

A) P2_1/m, 152.1 Å³ per formula unit, relative energy 7.1 kcal/mol; a = 5.251 Å, b = 6.465 Å, c = 8.964 Å, β = 91.0 °
   Na: 5 to 6 O at 2.24–2.57 Å
   Cr: 5 O at 2.04–2.30 Å
   P: 4 O at 1.52–1.55 Å
   C: 3 O at 1.28–1.29 Å
   O: 0 to 1 C at 1.28–1.29 Å, 2 to 3 Na at 2.24–2.57 Å, 0 to 1 Cr at 2.04–2.30 Å, 0 to 1 P at 1.52–1.55 Å
B) P2_1/m, 151.8 Å³ per formula unit, relative energy 0.0 kcal/mol; a = 5.149 Å, b = 6.541 Å, c = 9.017 Å, β = 90.9 °
   Na: 6 to 7 O at 2.26–2.77 Å
   Cr: 5 O at 2.03–2.29 Å
   P: 4 O at 1.52–1.55 Å
   C: 3 O at 1.28–1.30 Å
   O: 0 to 1 C at 1.28–1.30 Å, 2 to 4 Na at 2.26–2.77 Å, 0 to 1 Cr at 2.03–2.29 Å, 0 to 1 P at 1.52–1.55 Å

---

## CaCr4O8 polymorphs (±7 meV/atom)

a) Cm, 134.7 Å³ per formula unit, energy above the lowest 0 meV/atom; a = 13.120 Å, b = 2.971 Å, c = 9.154 Å, β = 131.0 °
   Ca: 8 O at 2.40–3.05 Å
   Cr: 6 O at 1.77–2.05 Å
   O: 3 Cr at 1.77–2.05 Å, 0 to 2 Ca at 2.40–3.05 Å
b) C2/m, 158.8 Å³ per formula unit, energy above the lowest 7 meV/atom; a = 10.007 Å, b = 5.752 Å, c = 6.445 Å, β = 121.1 °
   Ca: 6 O at 2.38 Å
   Cr: 6 O at 1.90–1.99 Å
   O: 3 Cr at 1.90–1.99 Å, 0 to 1 Ca at 2.38 Å

---

## CaCrN2 polymorphs (±3 kJ/mol)

1) P4/nmm, 49.5 Å³ per formula unit, relative energy 0.0 kJ/mol; a = 3.675 Å, c = 7.331 Å; origin choice 2
   Ca (0.250, 0.250, 0.161): 9 N at 2.39–3.09 Å
   Cr (0.250, 0.250, 0.594): 5 N at 1.77–1.96 Å
   N (0.250, 0.750, 0.500): 4 Cr at 1.96 Å, 4 Ca at 3.09 Å
   N (0.250, 0.250, 0.835): 1 Cr at 1.77 Å, 5 Ca at 2.39–2.60 Å

2) Pbca, 53.2 Å³ per formula unit, relative energy 28.4 kJ/mol; a = 5.391 Å, b = 10.514 Å, c = 15.018 Å
   Ca (0.735, 0.007, 0.934): 6 N at 2.38–3.21 Å
   Ca (0.876, 0.280, 0.811): 6 N at 2.36–2.79 Å
   Cr (0.723, 0.016, 0.689): 4 N at 1.81–1.86 Å
   Cr (0.839, 0.271, 0.564): 4 N at 1.85–1.90 Å
   N (0.601, 0.464, 0.788): 2 Cr at 1.84–1.86 Å, 3 Ca at 2.42–2.72 Å
   N (0.678, 0.275, 0.957): 2 Cr at 1.85–1.88 Å, 3 Ca at 2.45–2.86 Å
   N (0.691, 0.432, 0.586): 2 Cr at 1.84–1.90 Å, 4 Ca at 2.38–3.21 Å
   N (0.768, 0.184, 0.669): 2 Cr at 1.81–1.87 Å, 2 Ca at 2.36–2.43 Å